## Relaxed crystal structures (computed, machine-learned potential, ±5 kJ/mol per atom)

BaCdPF
Space group P4/nmm (No. 129), 8 atoms in the conventional cell, origin choice 2
Cell: a = 4.308 Å, c = 9.432 Å
Ba ×2 at 0.2500 0.2500 0.8405; neighbours 4 F at 2.63 Å, 4 P at 3.44 Å, 4 Cd at 3.87 Å
Cd ×2 at 0.7500 0.2500 0.5000; neighbours 4 P at 2.69 Å, 4 Cd at 3.05 Å, 4 Ba at 3.87 Å
P ×2 at 0.2500 0.2500 0.3291; neighbours 4 Cd at 2.69 Å, 4 Ba at 3.44 Å
F ×2 at 0.7500 0.2500 0.0000; neighbours 4 Ba at 2.63 Å
Volume 87.5 Å³ per formula unit, formation energy -783 kJ/mol

Ba5Cd2Sb5F
Space group Cmcm (No. 63), 52 atoms in the conventional cell
Cell: a = 4.897 Å, b = 23.049 Å, c = 15.273 Å
Ba ×4 at 0.0000 0.0000 0.5000; neighbours 6 Sb at 3.43 Å, 4 Cd at 4.16 Å, 6 Ba at 4.41–4.90 Å
Ba ×4 at 0.0000 0.0956 0.7500; neighbours 2 F at 2.75 Å, 6 Sb at 3.73–3.87 Å, 3 Ba at 4.41–4.53 Å
Ba ×4 at 0.5000 0.3992 0.7500; neighbours 8 Sb at 3.47–4.11 Å, 4 Cd at 3.54 Å, 7 Ba at 4.47–4.90 Å
Ba ×8 at 0.0000 0.2747 0.1181; neighbours 1 F at 2.66 Å, 5 Sb at 3.45–3.53 Å, 3 Cd at 3.81–4.10 Å, 1 Ba at 4.49 Å
Cd ×8 at 0.0000 0.3666 0.5896; neighbours 4 Sb at 2.90–3.03 Å, 7 Ba at 3.54–4.16 Å
Sb ×8 at 0.0000 0.4902 0.6578; neighbours 1 Sb at 2.82 Å, 1 Cd at 3.03 Å, 6 Ba at 3.44–3.73 Å
Sb ×4 at 0.0000 0.2923 0.7500; neighbours 2 Cd at 2.99 Å, 6 Ba at 3.47–3.53 Å
Sb ×8 at 0.0000 0.1487 0.5094; neighbours 2 Cd at 2.90 Å, 6 Ba at 3.43–4.11 Å
F ×4 at 0.5000 0.1502 0.7500; neighbours 4 Ba at 2.66–2.75 Å
Volume 431.0 Å³ per formula unit, formation energy -1777 kJ/mol

BaCdVF7
Space group C2/c (No. 15), 80 atoms in the conventional cell
Cell: a = 13.742 Å, b = 5.376 Å, c = 15.017 Å, β = 91.85 °
Ba ×8 at 0.3097 0.9645 0.3747; neighbours 12 F at 2.64–3.47 Å
V ×8 at 0.1235 0.5114 0.3752; neighbours 6 F at 1.89–1.98 Å
Cd ×4 at 0.5000 0.5000 0.0000; neighbours 6 F at 2.16–2.31 Å
Cd ×4 at 0.5000 0.4560 0.2500; neighbours 6 F at 2.17–2.36 Å
F ×8 at 0.4099 0.8338 0.0156; neighbours 1 V at 1.97 Å, 1 Cd at 2.20 Å, 1 Ba at 2.71 Å
F ×8 at 0.2449 0.9467 0.0936; neighbours 1 V at 1.89 Å, 3 Ba at 2.74–3.47 Å
F ×8 at 0.1626 0.7257 0.2753; neighbours 1 V at 1.98 Å, 2 Ba at 2.69–2.79 Å
F ×8 at 0.0061 0.6213 0.1540; neighbours 1 V at 1.91 Å, 1 Cd at 2.31 Å, 1 Ba at 2.72 Å
F ×8 at 0.3756 0.7312 0.2021; neighbours 1 V at 1.90 Å, 1 Cd at 2.36 Å, 2 Ba at 3.04–3.11 Å
F ×8 at 0.1374 0.8007 0.4522; neighbours 1 V at 1.94 Å, 1 Cd at 2.31 Å, 2 Ba at 2.81–3.03 Å
F ×8 at 0.0564 0.8863 0.6292; neighbours 2 Cd at 2.16 Å, 1 Ba at 2.64 Å
Volume 138.6 Å³ per formula unit, formation energy -3175 kJ/mol

BaCd3Ga
Space group I4mm (No. 107), 10 atoms in the conventional cell
Cell: a = 4.705 Å, c = 11.728 Å
Ba ×2 at 0.0000 0.0000 0.0037; neighbours 12 Cd at 3.59–3.85 Å, 4 Ga at 3.60 Å, 4 Ba at 4.71 Å
Cd ×4 at 0.0000 0.5000 0.2438; neighbours 2 Ga at 2.77 Å, 6 Cd at 2.90–3.33 Å, 4 Ba at 3.67–3.85 Å
Cd ×2 at 0.0000 0.0000 0.3889; neighbours 1 Ga at 2.71 Å, 4 Cd at 2.90 Å, 4 Ba at 3.59 Å
Ga ×2 at 0.5000 0.5000 0.1199; neighbours 5 Cd at 2.71–2.77 Å, 4 Ba at 3.60 Å
Volume 129.8 Å³ per formula unit, formation energy -162 kJ/mol

BaCd2Ge2
Space group I4/mmm (No. 139), 10 atoms in the conventional cell
Cell: a = 4.651 Å, c = 11.251 Å
Ba ×2 at 0.0000 0.0000 0.0000; neighbours 8 Ge at 3.53 Å, 8 Cd at 3.65 Å, 4 Ba at 4.65 Å
Cd ×4 at 0.5000 0.0000 0.7500; neighbours 4 Ge at 2.79 Å, 4 Cd at 3.29 Å, 4 Ba at 3.65 Å
Ge ×4 at 0.0000 0.0000 0.6136; neighbours 1 Ge at 2.56 Å, 4 Cd at 2.79 Å, 4 Ba at 3.53 Å
Volume 121.7 Å³ per formula unit, formation energy -197 kJ/mol

Ba2CdGe10
Space group Ama2 (No. 40), 104 atoms in the conventional cell
Cell: a = 10.741 Å, b = 15.258 Å, c = 15.256 Å
Ba ×4 at 0.2500 0.2484 0.7501; neighbours 20 Ge at 3.39–3.83 Å
Ba ×4 at 0.2500 0.8772 0.6341; neighbours 17 Ge at 3.43–4.18 Å, 3 Cd at 3.84 Å, 1 Ba at 5.25 Å
Ba ×4 at 0.5000 0.0000 0.9967; neighbours 18 Ge at 3.51–4.09 Å, 2 Cd at 3.83 Å, 2 Ba at 5.37 Å
Ba ×4 at 0.2500 0.1306 0.3740; neighbours 19 Ge at 3.48–4.18 Å, 3 Cd at 3.82–3.87 Å, 1 Ba at 5.25 Å
Cd ×4 at 0.5000 0.0000 0.5014; neighbours 4 Ge at 2.59 Å, 4 Ba at 3.85–3.87 Å
Cd ×4 at 0.7500 0.3741 0.6238; neighbours 4 Ge at 2.62 Å, 4 Ba at 3.82–3.84 Å
Ge ×8 at 0.3653 0.1003 0.6003; neighbours 3 Ge at 2.48–2.52 Å, 1 Cd at 2.59 Å, 4 Ba at 3.45–4.18 Å
Ge ×8 at 0.5775 0.1866 0.8121; neighbours 3 Ge at 2.52–2.55 Å, 4 Ba at 3.43–4.09 Å
Ge ×4 at 0.2500 0.0232 0.8502; neighbours 3 Ge at 2.53 Å, 4 Ba at 3.51–3.98 Å
Ge ×8 at 0.1345 0.3999 0.9019; neighbours 3 Ge at 2.48–2.50 Å, 1 Cd at 2.59 Å, 4 Ba at 3.50–4.18 Å
Ge ×8 at 0.9486 0.3040 0.6945; neighbours 3 Ge at 2.49–2.55 Å, 1 Cd at 2.62 Å, 3 Ba at 3.45–3.61 Å
Ge ×4 at 0.2500 0.4564 0.6525; neighbours 3 Ge at 2.49–2.54 Å, 1 Cd at 2.62 Å, 3 Ba at 3.51–3.65 Å
Ge ×4 at 0.2500 0.1525 0.9542; neighbours 3 Ge at 2.51–2.53 Å, 1 Cd at 2.62 Å, 3 Ba at 3.44–3.61 Å
Ge ×4 at 0.2500 0.3530 0.5217; neighbours 3 Ge at 2.53–2.54 Å, 4 Ba at 3.52–4.07 Å
Ge ×8 at 0.4336 0.0677 0.7547; neighbours 4 Ge at 2.51–2.54 Å, 4 Ba at 3.39–3.97 Å
Ge ×8 at 0.0668 0.4329 0.7495; neighbours 4 Ge at 2.49 Å, 4 Ba at 3.43–4.07 Å
Ge ×8 at 0.0620 0.2470 0.9304; neighbours 4 Ge at 2.50–2.52 Å, 3 Ba at 3.41–3.96 Å
Ge ×8 at 0.4285 0.2540 0.5648; neighbours 4 Ge at 2.50–2.53 Å, 4 Ba at 3.42–4.13 Å
Volume 312.5 Å³ per formula unit, formation energy -342 kJ/mol

Ba4Cd11Ge12
Space group Pm-3n (No. 223), 54 atoms in the conventional cell
Cell: a = 11.283 Å
Ba ×2 at 0.5000 0.5000 0.5000; neighbours 8 Cd at 3.49 Å, 12 Ge at 3.77 Å
Ba ×6 at 0.7500 0.5000 0.0000; neighbours 8 Ge at 3.69 Å, 12 Cd at 3.99–4.23 Å
Cd ×16 at 0.6784 0.6784 0.6784; neighbours 3 Ge at 2.68 Å, 1 Cd at 2.80 Å, 4 Ba at 3.49–4.23 Å
Cd ×6 at 0.7500 0.0000 0.5000; neighbours 4 Ge at 2.63 Å, 4 Ba at 3.99 Å
Ge ×24 at 0.5000 0.6056 0.8170; neighbours 1 Ge at 2.38 Å, 3 Cd at 2.63–2.68 Å, 3 Ba at 3.69–3.77 Å
Volume 718.2 Å³ per formula unit, formation energy -259 kJ/mol

BaCdGe
Space group P6_3/mmc (No. 194), 6 atoms in the conventional cell
Cell: a = 4.676 Å, c = 9.374 Å
Ba ×2 at 0.0000 0.0000 0.5000; neighbours 6 Cd at 3.58 Å, 6 Ge at 3.58 Å, 8 Ba at 4.68 Å
Cd ×2 at 0.3333 0.6667 0.2500; neighbours 3 Ge at 2.70 Å, 6 Ba at 3.58 Å
Ge ×2 at 0.6667 0.3333 0.2500; neighbours 3 Cd at 2.70 Å, 6 Ba at 3.58 Å
Volume 88.8 Å³ per formula unit, formation energy -157 kJ/mol


## Relaxed crystal structures (±0.05 eV per atom)

Ba3CdGe2O8
Space group P-3m1 (No. 164), 14 atoms in the conventional cell
Cell: a = 5.814 Å, c = 7.444 Å
Ba ×2 at 0.3333 0.6667 0.1561; neighbours 10 O at 2.43–3.06 Å
Ba ×1 at 0.0000 0.0000 0.5000; neighbours 12 O at 2.87–3.36 Å
Cd ×1 at 0.0000 0.0000 0.0000; neighbours 6 O at 2.26 Å
Ge ×2 at 0.3333 0.6667 0.7130; neighbours 4 O at 1.71–1.76 Å
O ×2 at 0.3333 0.6667 0.4831; neighbours 1 Ge at 1.71 Å, 4 Ba at 2.43–3.36 Å
O ×6 at 0.1727 0.8273 0.8066; neighbours 1 Ge at 1.76 Å, 1 Cd at 2.26 Å, 4 Ba at 2.87–3.06 Å
Volume 217.9 Å³ per formula unit, formation energy -35.85 eV per formula unit

---

Ba2CdGe2O7
Space group P-42_1m (No. 113), 24 atoms in the conventional cell
Cell: a = 8.603 Å, c = 5.506 Å
Ba ×4 at 0.6654 0.8346 0.0065; neighbours 8 O at 2.72–2.93 Å
Cd ×2 at 0.5000 0.5000 0.5000; neighbours 4 O at 2.15 Å
Ge ×4 at 0.1373 0.3627 0.4462; neighbours 4 O at 1.72–1.78 Å
O ×2 at 0.5000 0.0000 0.6682; neighbours 2 Ge at 1.78 Å, 2 Ba at 2.74 Å
O ×4 at 0.1394 0.3606 0.7582; neighbours 1 Ge at 1.72 Å, 3 Ba at 2.74–2.93 Å
O ×8 at 0.5772 0.3042 0.7102; neighbours 1 Ge at 1.75 Å, 1 Cd at 2.15 Å, 2 Ba at 2.72–2.91 Å
Volume 203.8 Å³ per formula unit, formation energy -29.33 eV per formula unit

---

BaCdHg2
Space group R-3m (No. 166), 12 atoms in the conventional cell
Cell: a = 5.291 Å, c = 13.778 Å
Ba ×3 at 0.3333 0.6667 0.1667; neighbours 8 Hg at 3.31 Å, 6 Cd at 3.82 Å, 6 Ba at 5.29 Å
Cd ×3 at 0.0000 0.0000 0.0000; neighbours 6 Hg at 3.22 Å, 6 Ba at 3.82 Å
Hg ×6 at 0.6667 0.3333 0.0735; neighbours 3 Cd at 3.22 Å, 4 Ba at 3.31 Å
Volume 111.3 Å³ per formula unit, formation energy -1.71 eV per formula unit

---

Ba2CdHg
Space group Fm-3m (No. 225), 16 atoms in the conventional cell
Cell: a = 8.284 Å
Ba ×8 at 0.7500 0.7500 0.7500; neighbours 4 Hg at 3.59 Å, 4 Cd at 3.59 Å, 6 Ba at 4.14 Å
Cd ×4 at 0.5000 0.5000 0.5000; neighbours 8 Ba at 3.59 Å
Hg ×4 at 0.0000 0.5000 0.5000; neighbours 8 Ba at 3.59 Å
Volume 142.1 Å³ per formula unit, formation energy -1.80 eV per formula unit

---

Ba20Cd4Hg99
Space group F-43m (No. 216), 492 atoms in the conventional cell
Cell: a = 23.202 Å
Ba ×16 at 0.8459 0.1541 0.3459
Ba ×16 at 0.5938 0.4062 0.5938
Ba ×24 at 0.4322 0.2500 0.2500
Ba ×24 at 0.8026 0.0000 0.0000
Cd ×16 at 0.8723 0.1277 0.8723
Hg ×96 at 0.8687 0.0148 0.2806
Hg ×48 at 0.4565 0.5435 0.3646
Hg ×48 at 0.3974 0.6026 0.7495
Hg ×48 at 0.8896 0.1104 0.2027
Hg ×16 at 0.9466 0.0534 0.9466
Hg ×16 at 0.0730 0.9270 0.0730
Hg ×16 at 0.7034 0.2966 0.2034
Hg ×16 at 0.8005 0.1995 0.8005
Hg ×16 at 0.6765 0.3235 0.6765
Hg ×48 at 0.8518 0.1482 0.9932
Hg ×24 at 0.5832 0.2500 0.2500
Hg ×4 at 0.5000 0.5000 0.5000
Volume 3122.5 Å³ per formula unit, formation energy -50.49 eV per formula unit

---

Ba2CdIn
Space group Fm-3m (No. 225), 16 atoms in the conventional cell
Cell: a = 8.384 Å
Ba ×8 at 0.2500 0.2500 0.2500; neighbours 4 In at 3.63 Å, 4 Cd at 3.63 Å, 6 Ba at 4.19 Å
Cd ×4 at 0.0000 0.0000 0.0000; neighbours 8 Ba at 3.63 Å
In ×4 at 0.5000 0.5000 0.5000; neighbours 8 Ba at 3.63 Å
Volume 147.3 Å³ per formula unit, formation energy -1.63 eV per formula unit

---

Ba3CdIr2O9
Space group C2/c (No. 15), 60 atoms in the conventional cell
Cell: a = 5.861 Å, b = 10.121 Å, c = 14.499 Å, β = 91.46 °
Ba ×8 at 0.5061 0.8323 0.5864; neighbours 12 O at 2.79–3.18 Å
Ba ×4 at 0.5000 0.4956 0.7500; neighbours 12 O at 2.74–3.22 Å
Cd ×4 at 0.5000 0.5000 0.5000; neighbours 6 O at 2.20–2.23 Å
Ir ×8 at 0.5133 0.1651 0.6627; neighbours 6 O at 1.92–2.03 Å, 1 Ir at 2.54 Å
O ×8 at 0.7036 0.0881 0.9227; neighbours 1 Ir at 1.92 Å, 1 Cd at 2.23 Å, 4 Ba at 2.79–3.22 Å
O ×4 at 0.5000 0.0091 0.7500; neighbours 2 Ir at 2.03 Å, 4 Ba at 2.93–2.97 Å
O ×8 at 0.5290 0.3220 0.5888; neighbours 1 Ir at 1.92 Å, 1 Cd at 2.22 Å, 4 Ba at 2.80–3.07 Å
O ×8 at 0.7628 0.0879 0.5984; neighbours 1 Ir at 1.92 Å, 1 Cd at 2.20 Å, 4 Ba at 2.74–3.18 Å
O ×8 at 0.7328 0.2421 0.7589; neighbours 2 Ir at 2.02 Å, 4 Ba at 2.83–3.14 Å
Volume 214.9 Å³ per formula unit, formation energy -28.22 eV per formula unit

---

KBaCd2V3O11
Space group P2_1/c (No. 14), 72 atoms in the conventional cell
Cell: a = 10.296 Å, b = 6.944 Å, c = 17.718 Å, β = 120.95 °
K ×4 at 0.4772 0.5626 0.8460; neighbours 9 O at 2.70–3.31 Å
Ba ×4 at 0.2763 0.5434 0.4604; neighbours 10 O at 2.72–3.56 Å
V ×4 at 0.1573 0.3435 0.6375; neighbours 4 O at 1.68–1.81 Å
V ×4 at 0.3253 0.0290 0.7787; neighbours 4 O at 1.66–1.83 Å
V ×4 at 0.2392 0.4605 0.9388; neighbours 4 O at 1.67–1.77 Å
Cd ×4 at 0.1126 0.8292 0.5775; neighbours 6 O at 2.26–2.30 Å
Cd ×4 at 0.9712 0.2280 0.7572; neighbours 6 O at 2.17–2.47 Å
O ×4 at 0.0812 0.3036 0.8975; neighbours 1 V at 1.77 Å, 2 Cd at 2.20–2.26 Å, 1 Ba at 2.96 Å
O ×4 at 0.3180 0.8443 0.7156; neighbours 1 V at 1.68 Å, 1 Cd at 2.27 Å, 2 K at 2.82–3.21 Å
O ×4 at 0.3344 0.2556 0.7289; neighbours 2 V at 1.81–1.83 Å, 2 K at 2.81–3.16 Å
O ×4 at 0.0689 0.1562 0.5696; neighbours 1 V at 1.69 Å, 2 Cd at 2.30 Å
O ×4 at 0.4649 0.9935 0.8818; neighbours 1 V at 1.66 Å, 2 Ba at 2.72–2.92 Å, 1 K at 3.07 Å
O ×4 at 0.0473 0.4239 0.6767; neighbours 1 V at 1.70 Å, 2 Cd at 2.38–2.47 Å, 1 Ba at 2.95 Å
O ×4 at 0.1594 0.0265 0.7798; neighbours 1 V at 1.72 Å, 2 Cd at 2.25–2.37 Å, 1 Ba at 2.82 Å
O ×4 at 0.3892 0.3171 0.9737; neighbours 1 V at 1.67 Å, 2 Ba at 2.72–3.56 Å, 2 K at 2.88–3.31 Å
O ×4 at 0.1819 0.5186 0.5802; neighbours 1 V at 1.68 Å, 1 Cd at 2.26 Å, 1 Ba at 2.76 Å
O ×4 at 0.2655 0.5997 0.0249; neighbours 1 V at 1.71 Å, 1 Cd at 2.26 Å, 1 K at 2.70 Å, 1 Ba at 2.75 Å
O ×4 at 0.2277 0.6216 0.8611; neighbours 1 V at 1.73 Å, 1 Cd at 2.17 Å, 1 K at 2.75 Å, 1 Ba at 2.80 Å
Volume 271.6 Å³ per formula unit, formation energy -42.97 eV per formula unit